## Polymorphs of BaMg6Nb (calculated, from a machine-learned potential, ±7 meV/atom)

1) P-6m2, 193.4 Å³ per formula unit, relative energy 20 meV/atom
   Ba: 12 Mg at 3.28–3.29 Å, 6 Nb at 4.59 Å, 2 Ba at 5.16 Å
   Mg: 6 Mg at 3.02–3.22 Å, 2 Nb at 3.12 Å, 2 Ba at 3.29 Å
   Mg: 8 Mg at 3.09–3.49 Å, 2 Ba at 3.28 Å, 2 Nb at 3.29 Å
   Nb: 12 Mg at 3.12–3.29 Å, 6 Ba at 4.59 Å

2) P4/mmm, 202.0 Å³ per formula unit, relative energy 0 meV/atom
   Ba: 12 Mg at 3.36–3.51 Å, 2 Ba at 4.47 Å
   Mg: 8 Mg at 3.28 Å, 2 Nb at 3.36 Å, 2 Ba at 3.36 Å
   Mg: 6 Mg at 2.90–3.28 Å, 2 Nb at 3.03 Å, 2 Ba at 3.51 Å
   Nb: 12 Mg at 3.03–3.36 Å


## Polymorphs of Na2Ba6Nb2V2O17

A) P6_3/mmc, 446.7 Å³ per formula unit, energy above the lowest 18 meV/atom; a = 5.868 Å, c = 29.961 Å
   Ba: 9 to 12 O at 2.57–3.39 Å
   Na: 6 O at 2.24–2.36 Å
   Nb: 6 O at 1.87–2.13 Å
   V: 4 O at 1.70–1.72 Å
   O: 0 to 1 V at 1.70–1.72 Å, 3 to 4 Ba at 2.57–3.39 Å, 0 to 2 Nb at 1.87–2.13 Å, 0 to 1 Na at 2.24–2.36 Å
B) C2, 434.7 Å³ per formula unit, energy above the lowest 0 meV/atom; a = 10.109 Å, b = 5.834 Å, c = 14.741 Å, β = 90.0 °
   Ba: 10 to 12 O at 2.63–3.56 Å
   Na: 6 O at 2.24–2.38 Å
   Nb: 6 O at 1.89–2.11 Å
   V: 4 O at 1.70–1.72 Å
   O: 0 to 1 V at 1.70–1.72 Å, 0 to 1 Na at 2.24–2.38 Å, 3 to 4 Ba at 2.63–3.56 Å, 0 to 2 Nb at 1.89–2.11 Å


## Crystal structure (±0.7 kcal/mol per atom)

### Ba9Nb10O30
Space group P-1 (No. 2), 49 atoms in the conventional cell
Cell: a = 9.078 Å, b = 9.079 Å, c = 9.080 Å, α = 101.53 °, β = 113.57 °, γ = 90.01 °
Ba ×2 at 0.3950 0.1977 0.9994
Ba ×2 at 0.8022 0.3949 1.0000
Ba ×2 at 0.1983 0.0985 0.4945
Ba ×2 at 0.6009 0.3001 0.4999
Ba ×1 at 0.0000 0.5000 0.5000
Nb ×2 at 0.6038 0.0489 0.7526
Nb ×2 at 0.9997 0.2475 0.7524
Nb ×2 at 0.8020 0.1476 0.2473
Nb ×2 at 0.1970 0.3461 0.2462
Nb ×2 at 0.4000 0.4497 0.7499
O ×2 at 0.6942 0.1011 1.0000
O ×2 at 0.3050 0.1528 0.2537
O ×2 at 0.7963 0.1525 0.7459
O ×2 at 0.6001 0.0500 0.2503
O ×2 at 0.1013 0.3052 0.9996
O ×2 at 0.8999 0.1999 0.4999
O ×2 at 0.6997 0.3500 0.2498
O ×2 at 0.1017 0.0512 0.7457
O ×2 at 0.1999 0.3503 0.7500
O ×2 at 0.9995 0.2537 0.2536
O ×2 at 0.2998 0.3998 0.4997
O ×1 at 0.5000 0.5000 0.0000
O ×2 at 0.0998 0.5498 0.2498
O ×2 at 0.4998 0.2500 0.7501
O ×2 at 0.6003 0.5497 0.7505
O ×1 at 0.5000 0.0000 0.5000
Volume 669.4 Å³ per formula unit, formation energy -3544 kcal/mol


## Crystal structure (±3 kJ/mol per atom)

### BaFe2Nb4O14
Space group P-1 (No. 2), 42 atoms in the conventional cell
Cell: a = 8.456 Å, b = 8.664 Å, c = 9.132 Å, α = 76.26 °, β = 75.91 °, γ = 67.17 °
Ba ×2 at 0.5370 0.8153 0.7229; neighbours 10 O at 2.61–3.50 Å
Nb ×2 at 0.7744 0.3482 0.8791; neighbours 6 O at 1.81–2.48 Å
Nb ×2 at 0.2776 0.8485 0.3800; neighbours 6 O at 1.84–2.35 Å
Nb ×2 at 0.3017 0.4882 0.5443; neighbours 6 O at 1.78–2.52 Å
Nb ×2 at 0.8222 0.9622 0.0079; neighbours 6 O at 1.84–2.28 Å
Fe ×2 at 0.9157 0.7981 0.3838; neighbours 6 O at 1.94–2.32 Å
Fe ×2 at 0.5810 0.7029 0.1100; neighbours 6 O at 1.92–2.25 Å
O ×2 at 0.6213 0.3964 0.7336; neighbours 3 Nb at 1.94–2.52 Å, 1 Fe at 2.25 Å, 1 Ba at 3.40 Å
O ×2 at 0.1195 0.9139 0.2364; neighbours 3 Nb at 1.93–2.48 Å, 1 Fe at 2.32 Å
O ×2 at 0.6688 0.5384 0.9678; neighbours 1 Nb at 1.82 Å, 1 Fe at 1.96 Å, 1 Ba at 2.93 Å
O ×2 at 0.2219 0.0236 0.4857; neighbours 1 Nb at 1.84 Å, 1 Fe at 1.99 Å, 2 Ba at 2.96–3.50 Å
O ×2 at 0.9561 0.3801 0.7389; neighbours 1 Nb at 1.81 Å, 1 Fe at 1.94 Å
O ×2 at 0.4660 0.8807 0.2442; neighbours 1 Nb at 1.84 Å, 1 Fe at 1.99 Å, 1 Ba at 2.71 Å
O ×2 at 0.9306 0.1624 0.0170; neighbours 3 Nb at 1.93–2.28 Å
O ×2 at 0.4429 0.6579 0.5171; neighbours 3 Nb at 2.05–2.17 Å, 1 Ba at 2.97 Å
O ×2 at 0.6288 0.1897 0.9960; neighbours 2 Nb at 2.01–2.13 Å, 1 Fe at 2.02 Å, 1 Ba at 2.61 Å
O ×2 at 0.1211 0.7084 0.5013; neighbours 2 Nb at 1.95–2.08 Å, 1 Fe at 2.06 Å
O ×2 at 0.2832 0.1696 0.0327; neighbours 1 Nb at 1.84 Å, 1 Fe at 1.95 Å, 1 Ba at 3.04 Å
O ×2 at 0.7740 0.6637 0.5060; neighbours 1 Nb at 1.85 Å, 1 Fe at 1.96 Å, 1 Ba at 2.63 Å
O ×2 at 0.2695 0.4442 0.7477; neighbours 1 Nb at 1.78 Å, 1 Fe at 1.92 Å
O ×2 at 0.7801 0.9310 0.2181; neighbours 1 Nb at 1.84 Å, 1 Fe at 1.98 Å, 1 Ba at 2.76 Å
Volume 295.2 Å³ per formula unit, formation energy -5282 kJ/mol


## Polymorphs of BaMg14NbO16 (±7 meV/atom)

A) P1, 370.0 Å³ per formula unit, relative energy 0 meV/atom
   Ba: 7 O at 2.53–3.56 Å
   Mg: 5 to 6 O at 1.98–2.44 Å
   Nb: 4 O at 1.94–2.14 Å
   O: 3 to 6 Mg at 1.98–2.44 Å, 0 to 2 Ba at 2.53–3.56 Å, 0 to 2 Nb at 1.94–2.14 Å

B) Amm2, 332.5 Å³ per formula unit, relative energy 66 meV/atom
   Ba: 8 O at 2.28–3.49 Å
   Mg: 5 to 6 O at 1.93–2.38 Å
   Nb: 6 O at 2.14–2.27 Å
   O: 2 to 6 Mg at 1.93–2.38 Å, 0 to 2 Ba at 2.28–3.49 Å, 0 to 2 Nb at 2.14–2.27 Å


## Polymorphs of BaFe2Nb4O14 (±3 kcal/mol)

a) P-1, 295.2 Å³ per formula unit, energy above the lowest 0.0 kcal/mol; a = 8.456 Å, b = 8.664 Å, c = 9.132 Å, α = 76.3 °, β = 75.9 °, γ = 67.2 °
   Ba: 10 O at 2.61–3.50 Å
   Nb: 6 O at 1.78–2.52 Å
   Fe: 6 O at 1.92–2.32 Å
   O: 1 to 3 Nb at 1.78–2.52 Å, 0 to 1 Fe at 1.92–2.32 Å, 0 to 2 Ba at 2.61–3.50 Å
b) C2/c, 322.6 Å³ per formula unit, energy above the lowest 68.9 kcal/mol; a = 11.246 Å, b = 11.178 Å, c = 10.328 Å, β = 96.3 °
   Ba: 10 O at 2.75–3.29 Å
   Nb: 4 O at 1.78–1.95 Å
   Fe: 6 O at 1.91–2.12 Å
   O: 1 to 2 Nb at 1.78–1.95 Å, 0 to 1 Fe at 1.91–2.12 Å, 0 to 1 Ba at 2.75–3.29 Å


## Crystal structures (±3 kJ/mol per atom)

BaSrZrNbO6
Space group F-43m (No. 216), 40 atoms in the conventional cell
Cell: a = 8.204 Å
Ba ×4 at 0.7500 0.7500 0.2500
Sr ×4 at 0.7500 0.2500 0.2500
Zr ×4 at 0.0000 0.0000 0.0000
Nb ×4 at 0.5000 0.5000 0.5000
O ×24 at 0.7458 0.0000 0.0000
Volume 138.0 Å³ per formula unit, formation energy -3234 kJ/mol
Same arrangement of atoms: KEuFeZrO6, BaCaLaBiO6, NaPrInSbO6, CaZnEuSbO6

Ba3Ta4NbO15
Space group P4/mbm (No. 127), 46 atoms in the conventional cell
Cell: a = 12.585 Å, c = 3.965 Å
Ba ×2 at 0.0000 0.0000 0.0000
Ba ×4 at 0.1679 0.6679 0.0000
Ta ×8 at 0.0762 0.2135 0.5000
Nb ×2 at 0.0000 0.5000 0.5000
O ×2 at 0.0000 0.5000 0.0000
O ×4 at 0.2800 0.7800 0.5000
O ×8 at 0.0798 0.2073 0.0000
O ×8 at 0.3420 0.0072 0.5000
O ×8 at 0.1401 0.0668 0.5000
Volume 314.0 Å³ per formula unit, formation energy -7192 kJ/mol

Ba2TbNbO6
Space group Pn-3 (No. 201), 40 atoms in the conventional cell, origin choice 2
Cell: a = 8.448 Å
Ba ×2 at 0.2500 0.2500 0.2500
Ba ×6 at 0.7500 0.7500 0.2500
Tb ×4 at 0.0000 0.0000 0.0000
Nb ×4 at 0.5000 0.5000 0.5000
O ×24 at 0.9896 0.0109 0.2651
Volume 150.7 Å³ per formula unit, formation energy -3295 kJ/mol
Same arrangement of atoms: Ba2BiSbO6, Ba2NdBiO6, Ba2CePrO6, Ba2EuBiO6

Ba2TbNbO6
Space group I4/m (No. 87), 20 atoms in the conventional cell
Cell: a = 5.948 Å, c = 8.490 Å
Ba ×4 at 0.5000 0.0000 0.2500
Tb ×2 at 0.0000 0.0000 0.0000
Nb ×2 at 0.0000 0.0000 0.5000
O ×8 at 0.7673 0.7014 0.0000
O ×4 at 0.0000 0.0000 0.2652
Volume 150.2 Å³ per formula unit, formation energy -3299 kJ/mol
Same arrangement of atoms: Sr2ZrTiO6, Sr2NiTeO6, Sr2NiOsO6, Sr2NiIrO6

Ba2Nb2TeO10
Space group Pbca (No. 61), 60 atoms in the conventional cell
Cell: a = 7.225 Å, b = 12.382 Å, c = 9.876 Å
Ba ×8 at 0.4831 0.3597 0.1082
Nb ×8 at 0.2098 0.6053 0.2438
Te ×4 at 0.0000 0.0000 0.5000
O ×8 at 0.2798 0.2573 0.7975
O ×8 at 0.4443 0.9162 0.6658
O ×8 at 0.7325 0.0138 0.0942
O ×8 at 0.3793 0.5550 0.6548
O ×8 at 0.4230 0.1394 0.0687
Volume 220.9 Å³ per formula unit, formation energy -3930 kJ/mol

Ba7Ti2Nb4O21
Space group R-3m (No. 166), 102 atoms in the conventional cell
Cell: a = 5.738 Å, c = 49.254 Å
Ba ×6 at 0.3333 0.6667 0.9025
Ba ×6 at 0.3333 0.6667 0.8161
Ba ×6 at 0.6667 0.3333 0.7150
Ba ×3 at 0.3333 0.6667 0.6667
Ti ×6 at 0.3333 0.6667 0.7416
Nb ×6 at 0.6667 0.3333 0.7894
Nb ×6 at 0.3333 0.6667 0.9745
O ×18 at 0.4966 0.9931 0.7594
O ×18 at 0.1686 0.3372 0.9538
O ×18 at 0.5022 0.0044 0.8602
O ×9 at 0.8333 0.1667 0.6667
Volume 468.2 Å³ per formula unit, formation energy -10818 kJ/mol

Ba3TiNb4O15
Space group P4bm (No. 100), 46 atoms in the conventional cell
Cell: a = 12.474 Å, c = 4.015 Å
Ba ×4 at 0.3326 0.1674 0.9857
Ba ×2 at 0.5000 0.5000 0.9918
Ti ×2 at 0.0000 0.5000 0.4506
Nb ×8 at 0.2171 0.9266 0.4729
O ×8 at 0.5793 0.2924 0.0109
O ×8 at 0.0666 0.8591 0.5119
O ×2 at 0.0000 0.5000 0.0210
O ×8 at 0.0062 0.6556 0.5127
O ×4 at 0.2796 0.7796 0.5114
Volume 312.4 Å³ per formula unit, formation energy -7039 kJ/mol
Same arrangement of atoms: Ba3ZrNb4O15, Ba3HfNb4O15, Ba3ZrTa4O15

Ba8Ti3Nb4O24
Space group P1 (No. 1), 39 atoms in the conventional cell
Cell: a = 5.743 Å, b = 5.750 Å, c = 18.898 Å, α = 90.35 °, β = 90.03 °, γ = 119.90 °
Ba ×1 at 0.3330 0.6656 0.7535
Ba ×1 at 0.6647 0.3308 0.2529
Ba ×1 at 0.9947 0.9917 0.4989
Ba ×1 at 0.0035 0.0054 0.9910
Ba ×1 at 0.3243 0.6545 0.3665
Ba ×1 at 0.6645 0.3292 0.6255
Ba ×1 at 0.6675 0.3339 0.8528
Ba ×1 at 0.3368 0.6725 0.1388
Ti ×1 at 0.9840 0.9790 0.3208
Ti ×1 at 0.0088 0.0137 0.1800
Ti ×1 at 0.6518 0.3114 0.4361
Nb ×1 at 0.9978 0.9959 0.6945
Nb ×1 at 0.3366 0.6712 0.9337
Nb ×1 at 0.6725 0.3422 0.0615
Nb ×1 at 0.3271 0.6556 0.5601
O ×1 at 0.8352 0.6706 0.3772
O ×1 at 0.3426 0.1735 0.3779
O ×1 at 0.8329 0.1733 0.3777
O ×1 at 0.1717 0.3412 0.6175
O ×1 at 0.6631 0.8331 0.6167
O ×1 at 0.1726 0.8329 0.6169
O ×1 at 0.1754 0.3498 0.8855
O ×1 at 0.6528 0.8258 0.8843
O ×1 at 0.1740 0.8258 0.8845
O ×1 at 0.8292 0.6596 0.1309
O ×1 at 0.3307 0.1636 0.1284
O ×1 at 0.8307 0.1635 0.1288
O ×1 at 0.8351 0.6687 0.7383
O ×1 at 0.3298 0.1651 0.7379
O ×1 at 0.8362 0.1657 0.7381
O ×1 at 0.1465 0.2956 0.2509
O ×1 at 0.6986 0.8502 0.2544
O ×1 at 0.1483 0.8515 0.2538
O ×1 at 0.5029 0.5054 0.4966
O ×1 at 0.5072 0.0125 0.4963
O ×1 at 0.0086 0.5071 0.4966
O ×1 at 0.5035 0.5023 0.0108
O ×1 at 0.5047 0.0084 0.0098
O ×1 at 0.0003 0.5025 0.0108
Volume 540.9 Å³ per formula unit, formation energy -12399 kJ/mol


## Polymorphs of BaMg6NbO8 (±7 meV/atom)

a) Pm, 211.1 Å³ per formula unit, relative energy 112 meV/atom; a = 4.181 Å, b = 4.181 Å, c = 12.075 Å, β = 90.2 °
   Ba: 4 O at 2.54 Å
   Mg: 5 to 6 O at 1.99–2.40 Å
   Nb: 6 O at 2.07–2.18 Å
   O: 0 to 2 Nb at 2.07–2.18 Å, 3 to 6 Mg at 1.99–2.40 Å, 0 to 2 Ba at 2.54 Å
b) P4mm, 195.4 Å³ per formula unit, relative energy 0 meV/atom; a = 4.105 Å, c = 11.595 Å
   Ba: 5 O at 2.74–3.05 Å
   Mg: 5 to 6 O at 1.99–2.37 Å
   Nb: 5 O at 2.05–2.27 Å
   O: 1 to 6 Mg at 1.99–2.37 Å, 0 to 2 Ba at 2.74–3.05 Å, 0 to 2 Nb at 2.05–2.27 Å


## Ba2MgLNbO6, L = Pr, Sm, Dy, Ho, Tm, Yb and Lu, space group R3m (No. 160) (±3 kJ/mol per atom)

- Ba2MgPrNbO6: a 5.854 Å, c 18.410 Å, formation energy -2974 kJ/mol
- Ba2MgSmNbO6: a 5.924 Å, c 18.414 Å, formation energy -2971 kJ/mol
- Ba2MgDyNbO6: a 5.840 Å, c 17.710 Å, formation energy -2954 kJ/mol
- Ba2MgHoNbO6: a 5.842 Å, c 17.567 Å, formation energy -2951 kJ/mol
- Ba2MgTmNbO6: a 5.838 Å, c 17.356 Å, formation energy -2943 kJ/mol
- Ba2MgYbNbO6: a 5.921 Å, c 17.906 Å, formation energy -2939 kJ/mol
- Ba2MgLuNbO6: a 5.837 Å, c 17.148 Å, formation energy -2926 kJ/mol


## Ba3ANb4O15, A = Ti, Zr and Hf, space group P4bm (No. 100) (±0.03 eV/atom)

compound     a (Å)   c (Å)  A–O distance (Å)  formation energy (eV/atom)
Ba3TiNb4O15  12.474  4.015  1.72              -3.172
Ba3ZrNb4O15  12.593  4.053  2.02              -3.211
Ba3HfNb4O15  12.585  4.047  2.02              -3.224